Crystal structures (calculated, machine-learned potential, ±0.03 eV/atom)

### Pr5S9
Space group P1 (No. 1), 28 atoms in the conventional cell
Cell: a = 5.515 Å, b = 9.790 Å, c = 12.014 Å, α = 96.99 °, β = 103.22 °, γ = 90.06 °
Pr ×1; neighbours 8 S at 2.82–2.96 Å
Pr ×1; neighbours 9 S at 2.84–3.11 Å
Pr ×1; neighbours 8 S at 2.82–3.09 Å
Pr ×1; neighbours 8 S at 2.83–3.13 Å
Pr ×1; neighbours 8 S at 2.84–3.04 Å
Pr ×1; neighbours 8 S at 2.83–3.02 Å
Pr ×1; neighbours 8 S at 2.82–2.98 Å
Pr ×1; neighbours 9 S at 2.86–3.07 Å
Pr ×1; neighbours 8 S at 2.81–3.05 Å
Pr ×1; neighbours 8 S at 2.83–3.18 Å
S ×1; neighbours 5 Pr at 2.85–2.95 Å
S ×1; neighbours 5 Pr at 2.82–2.96 Å
S ×1; neighbours 5 Pr at 2.83–3.07 Å
S ×1; neighbours 5 Pr at 2.83–3.03 Å
S ×1; neighbours 5 Pr at 2.87–3.02 Å
S ×1; neighbours 5 Pr at 2.83–3.00 Å
S ×1; neighbours 5 Pr at 2.83–3.04 Å
S ×1; neighbours 5 Pr at 2.82–2.92 Å
S ×1; neighbours 5 Pr at 2.84–3.11 Å
S ×1; neighbours 5 Pr at 2.86–2.97 Å
S ×1; neighbours 4 Pr at 2.96–3.01 Å
S ×1; neighbours 1 S at 2.15 Å, 4 Pr at 2.94–3.18 Å
S ×1; neighbours 4 Pr at 2.81–2.97 Å
S ×1; neighbours 4 Pr at 2.85–3.06 Å
S ×1; neighbours 4 Pr at 2.85–2.94 Å
S ×1; neighbours 4 Pr at 2.83–2.86 Å
S ×1; neighbours 1 S at 2.15 Å, 4 Pr at 2.93–3.09 Å
S ×1; neighbours 4 Pr at 2.86–2.95 Å
Volume 313.3 Å³ per formula unit, formation energy -2.146 eV/atom

---

### Rb
Space group Cmcm (No. 63), 4 atoms in the conventional cell
Cell: a = 4.905 Å, b = 8.610 Å, c = 8.093 Å
Rb ×4; neighbours 12 Rb at 4.90–4.97 Å
Volume 85.4 Å³ per formula unit, formation energy 0.001 eV/atom